Crystal structure (computed, ±0.03 eV per atom)

### KBrO4
Space group Pnma (No. 62), 24 atoms in the conventional cell
Cell: a = 8.816 Å, b = 5.829 Å, c = 7.404 Å
K ×4 at 0.6769 0.7500 0.1630; neighbours 10 O at 2.75–3.18 Å
Br ×4 at 0.5730 0.7500 0.6850; neighbours 4 O at 1.61 Å
O ×8 at 0.9178 0.0254 0.3123; neighbours 1 Br at 1.62 Å, 3 K at 2.80–3.03 Å
O ×4 at 0.7151 0.7500 0.5480; neighbours 1 Br at 1.61 Å, 3 K at 2.87–3.18 Å
O ×4 at 0.4156 0.7500 0.5752; neighbours 1 Br at 1.61 Å, 1 K at 2.75 Å
Volume 95.1 Å³ per formula unit, formation energy -2.98 eV per formula unit